Crystal structures (computed, from a machine-learned potential, ±1.2 kcal/mol per atom)

### HoCuPb
Space group P6_3mc (No. 186), 6 atoms in the conventional cell
Cell: a = 4.521 Å, c = 7.250 Å
Ho ×2 at 0.0000 0.0000 0.4887; neighbours 6 Cu at 2.92–3.49 Å, 6 Pb at 3.09–3.27 Å, 8 Ho at 3.63–4.52 Å
Cu ×2 at 0.3333 0.6667 0.8088; neighbours 4 Pb at 2.69–2.96 Å, 6 Ho at 2.92–3.49 Å
Pb ×2 at 0.6667 0.3333 0.7170; neighbours 4 Cu at 2.69–2.96 Å, 6 Ho at 3.09–3.27 Å
Volume 64.2 Å³ per formula unit, formation energy -40 kcal/mol

### Mg14WCo
Space group Pm (No. 6), 16 atoms in the conventional cell
Cell: a = 6.130 Å, b = 9.831 Å, c = 6.211 Å, β = 117.98 °
Mg ×1 at 0.8250 0.5000 0.1573; neighbours 12 Mg at 3.06–3.28 Å
Mg ×1 at 0.8309 0.5000 0.6611; neighbours 12 Mg at 3.03–3.34 Å
Mg ×1 at 0.3379 0.0000 0.6435; neighbours 1 Co at 2.85 Å, 8 Mg at 2.86–3.11 Å, 2 W at 2.90–3.24 Å
Mg ×1 at 0.3391 0.5000 0.6652; neighbours 12 Mg at 3.03–3.43 Å
Mg ×1 at 0.3177 0.0000 0.1341; neighbours 8 Mg at 2.94–3.11 Å, 2 Co at 3.02–3.22 Å, 2 W at 3.11–3.27 Å
Mg ×1 at 0.3273 0.5000 0.1645; neighbours 12 Mg at 3.06–3.18 Å
Mg ×2 at 0.6944 0.2122 0.8568; neighbours 10 Mg at 2.86–3.43 Å, 1 W at 2.97 Å, 1 Co at 2.97 Å
Mg ×2 at 0.6599 0.2358 0.3395; neighbours 1 Co at 2.79 Å, 1 W at 2.81 Å, 10 Mg at 2.98–3.23 Å
Mg ×2 at 0.1452 0.2374 0.3329; neighbours 1 Co at 2.84 Å, 11 Mg at 2.90–3.42 Å
Mg ×2 at 0.1579 0.2449 0.8263; neighbours 1 W at 2.94 Å, 11 Mg at 2.94–3.23 Å
Co ×1 at 0.8521 0.0000 0.2411; neighbours 1 W at 2.36 Å, 9 Mg at 2.79–3.22 Å
W ×1 at 0.8552 0.0000 0.6221; neighbours 1 Co at 2.36 Å, 10 Mg at 2.81–3.27 Å
Volume 330.6 Å³ per formula unit, formation energy 66 kcal/mol

### Cu5Se2Cl2O8
Space group P2_1/c (No. 14), 34 atoms in the conventional cell
Cell: a = 6.017 Å, b = 13.679 Å, c = 5.570 Å, β = 95.70 °
Cu ×4 at 0.7410 0.0037 0.0118; neighbours 5 O at 1.95–2.44 Å, 1 Cl at 2.73 Å
Cu ×4 at 0.4279 0.3102 0.5518; neighbours 3 O at 1.93–2.03 Å, 2 Cl at 2.28–2.57 Å
Cu ×2 at 0.5000 0.5000 0.0000; neighbours 4 O at 1.94–1.98 Å
Se ×4 at 0.9399 0.6351 0.1005; neighbours 3 O at 1.68–1.73 Å
Cl ×4 at 0.3309 0.6747 0.7364; neighbours 3 Cu at 2.28–2.73 Å
O ×4 at 0.7782 0.5586 0.9252; neighbours 1 Se at 1.68 Å, 2 Cu at 1.94–2.44 Å
O ×4 at 0.5039 0.4381 0.6800; neighbours 4 Cu at 1.93–1.98 Å
O ×4 at 0.0256 0.0732 0.1319; neighbours 1 Se at 1.71 Å, 2 Cu at 1.99–2.01 Å
O ×4 at 0.2457 0.2780 0.8155; neighbours 1 Se at 1.73 Å, 2 Cu at 1.97–2.03 Å
Volume 228.1 Å³ per formula unit, formation energy -346 kcal/mol

### Mn3InC
Space group Pm-3m (No. 221), 5 atoms in the conventional cell
Cell: a = 4.015 Å
Mn ×3 at 0.5000 0.0000 0.0000; neighbours 2 C at 2.01 Å, 4 In at 2.84 Å, 8 Mn at 2.84 Å
In ×1 at 0.5000 0.5000 0.5000; neighbours 12 Mn at 2.84 Å
C ×1 at 0.0000 0.0000 0.0000; neighbours 6 Mn at 2.01 Å
Volume 64.7 Å³ per formula unit, formation energy -7 kcal/mol

### BaCoYMnO5
Space group P4/nmm (No. 129), 18 atoms in the conventional cell, origin choice 2
Cell: a = 5.485 Å, c = 7.553 Å
Ba ×2 at 0.7500 0.2500 0.0000; neighbours 12 O at 2.74–3.07 Å
Y ×2 at 0.7500 0.2500 0.5000; neighbours 8 O at 2.39 Å
Mn ×2 at 0.7500 0.7500 0.7284; neighbours 5 O at 1.92–2.02 Å
Co ×2 at 0.7500 0.7500 0.2543; neighbours 5 O at 1.96–2.04 Å
O ×2 at 0.7500 0.7500 0.9954; neighbours 1 Co at 1.96 Å, 1 Mn at 2.02 Å, 4 Ba at 2.74 Å
O ×8 at 0.0068 0.4932 0.3150; neighbours 1 Mn at 1.92 Å, 1 Co at 2.04 Å, 2 Y at 2.39 Å, 2 Ba at 3.07 Å
Volume 113.6 Å³ per formula unit, formation energy -556 kcal/mol

### Sr7CaCo3Fe5O24
Space group Cm (No. 8), 80 atoms in the conventional cell
Cell: a = 10.777 Å, b = 10.775 Å, c = 7.644 Å, β = 90.03 °
Sr ×4 at 0.0000 0.2475 0.2503; neighbours 12 O at 2.67–2.72 Å
Sr ×4 at 0.9998 0.2473 0.7498; neighbours 12 O at 2.66–2.73 Å
Sr ×2 at 0.2526 0.5000 0.7497; neighbours 12 O at 2.66–2.73 Å
Sr ×2 at 0.7470 0.5000 0.2504; neighbours 12 O at 2.68–2.76 Å
Sr ×2 at 0.7473 0.5000 0.7498; neighbours 12 O at 2.67–2.73 Å
Ca ×2 at 0.2570 0.5000 0.2496; neighbours 12 O at 2.59–2.74 Å
Fe ×2 at 0.4995 0.5000 0.0003; neighbours 6 O at 1.89 Å
Fe ×2 at 0.4993 0.5000 0.4993; neighbours 6 O at 1.85–1.94 Å
Fe ×4 at 0.2499 0.2508 0.0007; neighbours 6 O at 1.83–1.94 Å
Fe ×2 at 0.0007 0.5000 0.0011; neighbours 6 O at 1.87–2.02 Å
Co ×4 at 0.2499 0.2507 0.4993; neighbours 6 O at 1.79–2.00 Å
Co ×2 at 0.0009 0.5000 0.4994; neighbours 6 O at 1.81–2.02 Å
O ×4 at 0.3747 0.6228 0.0018; neighbours 2 Fe at 1.89–1.91 Å, 1 Ca at 2.64 Å, 3 Sr at 2.68–2.71 Å
O ×4 at 0.3771 0.6204 0.4970; neighbours 1 Fe at 1.85 Å, 1 Co at 1.95 Å, 1 Ca at 2.63 Å, 3 Sr at 2.68–2.71 Å
O ×4 at 0.1239 0.3780 0.0011; neighbours 2 Fe at 1.87–1.93 Å, 3 Sr at 2.71–2.73 Å, 1 Ca at 2.72 Å
O ×4 at 0.1328 0.3691 0.4992; neighbours 2 Co at 1.79–2.00 Å, 3 Sr at 2.71–2.73 Å, 1 Ca at 2.73 Å
O ×4 at 0.1237 0.8756 0.0012; neighbours 2 Fe at 1.89–1.93 Å, 4 Sr at 2.68–2.70 Å
O ×4 at 0.1209 0.8782 0.4991; neighbours 1 Fe at 1.85 Å, 1 Co at 1.96 Å, 4 Sr at 2.67–2.69 Å
O ×4 at 0.8772 0.6234 0.0018; neighbours 2 Fe at 1.88–1.94 Å, 4 Sr at 2.70–2.73 Å
O ×4 at 0.8680 0.6324 0.4987; neighbours 2 Co at 1.80–2.02 Å, 4 Sr at 2.70–2.72 Å
O ×2 at 0.4970 0.5000 0.2471; neighbours 2 Fe at 1.89–1.93 Å, 1 Ca at 2.59 Å, 3 Sr at 2.67–2.69 Å
O ×2 at 0.4994 0.5000 0.7525; neighbours 2 Fe at 1.89–1.94 Å, 4 Sr at 2.66 Å
O ×4 at 0.2499 0.2535 0.2399; neighbours 1 Fe at 1.83 Å, 1 Co at 1.98 Å, 1 Ca at 2.66 Å, 3 Sr at 2.69–2.73 Å
O ×4 at 0.7502 0.7501 0.7605; neighbours 1 Fe at 1.84 Å, 1 Co at 2.00 Å, 4 Sr at 2.69 Å
O ×2 at 0.0028 0.5000 0.2631; neighbours 1 Co at 1.81 Å, 1 Fe at 2.00 Å, 3 Sr at 2.72–2.76 Å, 1 Ca at 2.74 Å
O ×2 at 0.9997 0.5000 0.7369; neighbours 1 Co at 1.82 Å, 1 Fe at 2.02 Å, 4 Sr at 2.72 Å
Volume 443.8 Å³ per formula unit, formation energy -1954 kcal/mol


Crystal structures (±5 kJ/mol per atom)

CaYSiO5
Space group P2_1/c (No. 14), 32 atoms in the conventional cell
Cell: a = 6.565 Å, b = 8.891 Å, c = 8.176 Å, β = 110.60 °
Ca ×4; neighbours 7 O at 2.31–2.61 Å
Y ×4; neighbours 6 O at 2.19–2.37 Å
Si ×4; neighbours 4 O at 1.62–1.65 Å
O ×4; neighbours 2 Y at 2.26–2.37 Å, 1 Ca at 2.31 Å
O ×4; neighbours 1 Si at 1.63 Å, 1 Y at 2.22 Å, 1 Ca at 2.36 Å
O ×4; neighbours 1 Si at 1.62 Å, 1 Y at 2.19 Å, 1 Ca at 2.35 Å
O ×4; neighbours 1 Si at 1.64 Å, 1 Y at 2.31 Å, 2 Ca at 2.44 Å
O ×4; neighbours 1 Si at 1.65 Å, 1 Y at 2.22 Å, 2 Ca at 2.54–2.61 Å
Volume 111.7 Å³ per formula unit, formation energy -2480 kJ/mol

Pb3Bi2F12
Space group P1 (No. 1), 17 atoms in the conventional cell
Cell: a = 4.211 Å, b = 4.211 Å, c = 17.069 Å, α = 89.17 °, β = 84.01 °, γ = 60.30 °
Bi ×1; neighbours 6 F at 2.11–2.63 Å
Bi ×1; neighbours 6 F at 2.08–2.63 Å
Pb ×1; neighbours 8 F at 2.41–2.73 Å
Pb ×1; neighbours 8 F at 2.48–2.61 Å
Pb ×1; neighbours 8 F at 2.41–2.62 Å
F ×1; neighbours 4 Pb at 2.48–2.72 Å
F ×1; neighbours 4 Pb at 2.46–2.61 Å
F ×1; neighbours 3 Pb at 2.57–2.62 Å, 1 Bi at 2.63 Å
F ×1; neighbours 4 Pb at 2.53–2.60 Å
F ×1; neighbours 2 Bi at 2.19–2.26 Å
F ×1; neighbours 4 Pb at 2.55–2.59 Å
F ×1; neighbours 2 Bi at 2.17–2.31 Å, 1 Pb at 2.73 Å
F ×1; neighbours 1 Bi at 2.18 Å, 1 Pb at 2.41 Å
F ×1; neighbours 2 Bi at 2.11–2.63 Å
F ×1; neighbours 2 Bi at 2.16–2.36 Å
F ×1; neighbours 1 Bi at 2.08 Å
F ×1; neighbours 1 Bi at 2.36 Å, 3 Pb at 2.41–2.71 Å
Volume 261.2 Å³ per formula unit, formation energy -3797 kJ/mol

Dy3Rh4Ge13
Space group Pm-3n (No. 223), 40 atoms in the conventional cell
Cell: a = 8.891 Å
Dy ×6; neighbours 12 Ge at 3.08–3.19 Å, 4 Rh at 3.14 Å, 2 Dy at 4.45 Å
Ge ×2
Ge ×24; neighbours 2 Rh at 2.46 Å, 1 Ge at 2.61 Å, 3 Dy at 3.08–3.19 Å
Rh ×8; neighbours 6 Ge at 2.46 Å, 3 Dy at 3.14 Å
Volume 351.5 Å³ per formula unit, formation energy -1131 kJ/mol
Same arrangement of atoms: Er3Ru4Ge13, Ce3Ru4Ge13, Gd3Co4Ge13, Nd3Ru4Ge13